Crystal structures (computed, ±0.05 eV per atom)

### NaMg6Sn
Space group Amm2 (No. 38), 16 atoms in the conventional cell
Cell: a = 5.153 Å, b = 6.485 Å, c = 11.147 Å
Na ×2 at 0.5000 0.5000 0.1671
Mg ×4 at 0.0000 0.2447 0.0830
Mg ×2 at 0.0000 0.5000 0.8321
Mg ×4 at 0.5000 0.2498 0.9173
Mg ×2 at 0.5000 0.5000 0.6643
Sn ×2 at 0.0000 0.5000 0.3359
Volume 186.3 Å³ per formula unit, formation energy −0.17 eV per formula unit

---

### NaSr2Mg
Space group I4/mmm (No. 139), 8 atoms in the conventional cell
Cell: a = 6.104 Å, c = 8.597 Å
Na ×2 at 0.5000 0.5000 0.5000
Sr ×4 at 0.0000 0.5000 0.7500
Mg ×2 at 0.5000 0.5000 0.0000
Volume 160.2 Å³ per formula unit, formation energy −0.01 eV per formula unit

---

### NaSrMg14
Space group Amm2 (No. 38), 32 atoms in the conventional cell
Cell: a = 10.606 Å, b = 6.473 Å, c = 11.652 Å
Na ×2 at 0.5000 0.5000 0.6661
Sr ×2 at 0.5000 0.0000 0.6714
Mg ×2 at 0.0000 0.5000 0.6698
Mg ×2 at 0.0000 0.0000 0.6691
Mg ×4 at 0.5000 0.7453 0.4225
Mg ×4 at 0.0000 0.7527 0.4153
Mg ×8 at 0.2342 0.7488 0.5781
Mg ×4 at 0.2530 0.0000 0.3320
Mg ×4 at 0.2394 0.5000 0.3356
Volume 399.9 Å³ per formula unit, formation energy 1.02 eV per formula unit